Relaxed crystal structure (calculated, ±1.2 kcal/mol per atom)

### Y2RuCu
Space group Fm-3m (No. 225), 16 atoms in the conventional cell
Cell: a = 6.830 Å
Y ×8 at 0.7500 0.2500 0.2500; neighbours 4 Ru at 2.96 Å, 4 Cu at 2.96 Å, 6 Y at 3.42 Å
Cu ×4 at 0.5000 0.0000 0.0000; neighbours 8 Y at 2.96 Å, 6 Ru at 3.42 Å
Ru ×4 at 0.0000 0.0000 0.0000; neighbours 8 Y at 2.96 Å, 6 Cu at 3.42 Å
Volume 79.7 Å³ per formula unit, formation energy -27 kcal/mol